Relaxed crystal structures (computed, ±4 kJ/mol per atom)

### Cs2PuCl6
Space group P-3m1 (No. 164), 9 atoms in the conventional cell
Cell: a = 7.366 Å, c = 5.954 Å
Cs ×2 at 0.6667 0.3333 0.7647; neighbours 12 Cl at 3.62–3.69 Å
Pu ×1 at 0.0000 0.0000 0.5000; neighbours 6 Cl at 2.58 Å
Cl ×6 at 0.8316 0.1684 0.2596; neighbours 1 Pu at 2.58 Å, 4 Cs at 3.62–3.69 Å
Volume 279.8 Å³ per formula unit, formation energy −1998 kJ/mol
Same arrangement of atoms: Rb2SnF6, Cs2UCl6, Rb2IrF6, Cs2CeCl6

### Cu3I6O20
Space group P-1 (No. 2), 29 atoms in the conventional cell
Cell: a = 7.049 Å, b = 7.487 Å, c = 8.125 Å, α = 106.32 °, β = 98.26 °, γ = 96.49 °
Cu ×1 at 0.0000 0.0000 0.0000; neighbours 4 O at 1.95 Å
Cu ×2 at 0.4135 0.3578 0.5813; neighbours 6 O at 1.95–2.10 Å
I ×2 at 0.6156 0.8701 0.1358; neighbours 3 O at 1.80–1.84 Å
I ×2 at 0.8522 0.4096 0.1529; neighbours 3 O at 1.81–1.83 Å
I ×2 at 0.1815 0.8652 0.3809; neighbours 4 O at 1.80–2.44 Å
O ×2 at 0.5175 0.1959 0.0841; neighbours 1 I at 1.80 Å
O ×2 at 0.5482 0.6453 0.1746; neighbours 1 I at 1.82 Å, 1 Cu at 1.97 Å
O ×2 at 0.8546 0.8200 0.0867; neighbours 1 I at 1.84 Å, 1 Cu at 1.95 Å
O ×2 at 0.8016 0.5021 0.3729; neighbours 1 I at 1.83 Å, 1 Cu at 1.96 Å
O ×2 at 0.0943 0.5413 0.1896; neighbours 2 I at 1.81–2.44 Å
O ×2 at 0.9226 0.1930 0.1847; neighbours 1 I at 1.82 Å, 1 Cu at 1.96 Å
O ×2 at 0.3947 0.8022 0.4934; neighbours 1 I at 1.82 Å, 1 Cu at 1.96 Å
O ×2 at 0.7852 0.8921 0.4719; neighbours 1 I at 1.84 Å, 1 Cu at 2.10 Å
O ×2 at 0.2664 0.9118 0.1960; neighbours 1 I at 1.80 Å
O ×2 at 0.3917 0.4087 0.3578; neighbours 2 Cu at 1.95–1.99 Å
Volume 401.9 Å³ per formula unit, formation energy −696 kJ/mol